Mixtures of solids and their lowest-energy products at 0 K (computed, machine-learned potential)

Er2S3 + Bi2S3: no products of lower energy found
PuSe2 + ZnSe: no products of lower energy found
Tm2S3 + Pt: no products of lower energy found
IrTe2 + Hg: no products of lower energy found
FeBr2 + NaBr: no products of lower energy found
ThI4 + Co: no products of lower energy found


AcN + BN: no products of lower energy found

CeI3 + Ga: no products of lower energy found

SiS2 + RuS2: no products of lower energy found

GdBr3 + RbBr: no products of lower energy found

FeBr3 + GeBr4: no products of lower energy found

5 PdBr2 + 2 Ta = 5 Pd + 2 TaBr5
Formation energies (kcal/mol): PdBr2 -27; Ta 0; Pd 0; TaBr5 -139.
ΔE = 5×(0) + 2×(-139) − 5×(-27) − 2×(0) = -143 ± 8 kcal/mol

4 Eu2S3 + 3 Cr = Cr3S4 + 8 EuS
Formation energies (kcal/mol): Eu2S3 -232.0; Cr 0.0; Cr3S4 -144.3; EuS -114.3.
ΔE = 1×(-144.3) + 8×(-114.3) − 4×(-232.0) − 3×(0.0) ≈ -131 ± 18 kcal/mol

BaF2 + LaF3: no products of lower energy found

3 GeCl4 + 4 Y = 3 Ge + 4 YCl3
Formation energies (kcal/mol): GeCl4 -130.8; Y 0.0; Ge 0.0; YCl3 -243.3.
ΔE = 3×(0.0) + 4×(-243.3) − 3×(-130.8) − 4×(0.0) ≈ -581 ± 9 kcal/mol

3 Li2O + 2 Sm = 6 Li + Sm2O3
Formation energies (kcal/mol): Li2O -143.6; Sm 0.0; Li 0.0; Sm2O3 -434.5.
ΔE = 6×(0.0) + 1×(-434.5) − 3×(-143.6) − 2×(0.0) ≈ -4 ± 5 kcal/mol


CaO + Cu: no products of lower energy found

NiI2 + LuI3: no products of lower energy found

TlI + K -> Tl + KI
Formation energies (kJ/mol): TlI −123.5; K 0.0; Tl 0.0; KI −328.7.
ΔE = 1×(0.0) + 1×(−328.7) − 1×(−123.5) − 1×(0.0) ≈ −205 ± 6 kJ/mol

Er2S3 + MgS: no products of lower energy found

Gd2Se3 + Ho2Se3: no products of lower energy found

6 CeS2 + 2 Al -> Al2S3 + 3 Ce2S3
Formation energies (kJ/mol): CeS2 −612.77; Al 0.00; Al2S3 −638.21; Ce2S3 −1189.03.
ΔE = 1×(−638.21) + 3×(−1189.03) − 6×(−612.77) − 2×(0.00) ≈ −529 ± 70 kJ/mol

ThS2 + 2 K -> K2S + ThS
Formation energies (kJ/mol): ThS2 −667.3; K 0.0; K2S −362.9; ThS −392.5.
ΔE = 1×(−362.9) + 1×(−392.5) − 1×(−667.3) − 2×(0.0) ≈ −88 ± 40 kJ/mol

BBr3 + NbBr5: no products of lower energy found

SnI4 + 5 Pd -> 2 PdI2 + Pd3Sn
Formation energies (kJ/mol): SnI4 −204.4; Pd 0.0; PdI2 −76.8; Pd3Sn −227.8.
ΔE = 2×(−76.8) + 1×(−227.8) − 1×(−204.4) − 5×(0.0) ≈ −177 ± 19 kJ/mol

TaF5 + Tc: no products of lower energy found